Mixtures of solids and their lowest-energy products at 0 K (computed)

2 PrBr3 + 3 Eu = 2 Pr + 3 EuBr2
Formation energies (kcal/mol): PrBr3 -202.6; Eu 0.0; Pr 0.0; EuBr2 -167.2.
ΔE = 2×(0.0) + 3×(-167.2) − 2×(-202.6) − 3×(0.0) ≈ -96 ± 5 kcal/mol

Pm2S3 + Pr = 2 PmS + PrS
Formation energies (kcal/mol): Pm2S3 -272.2; Pr 0.0; PmS -110.5; PrS -109.0.
ΔE = 2×(-110.5) + 1×(-109.0) − 1×(-272.2) − 1×(0.0) ≈ -58 ± 5 kcal/mol

TmI3 + BeI2: no products of lower energy found


SbCl3 + LaCl3: no products of lower energy found
Hg2I2 + Ba ⟶ 2 Hg + BaI2   -495 ± 10 kJ/mol
ZnBr2 + RhBr3: no products of lower energy found
CaO + Nd2O3: no products of lower energy found
AsBr3 + NaBr: no products of lower energy found
Lu2Te3 + Cs2Te: no products of lower energy found


3 PbS2 + ZrS2 → 2 S + 3 PbS + ZrS3   -65 ± 40 kJ/mol
ThI4 + YI3: no products of lower energy found


ReCl4 + EuCl3: no products of lower energy found

30 AsCl5 + 25 W ⟶ 22 AsCl3 + 4 WAs2 + 21 WCl4
Formation energies (eV): AsCl5 -3.545; W 0.000; AsCl3 -3.377; WAs2 -0.381; WCl4 -4.838.
ΔE = 22×(-3.377) + 4×(-0.381) + 21×(-4.838) − 30×(-3.545) − 25×(0.000) ≈ -71.07 ± 0.8 eV

3 HgSe + 2 Er ⟶ 3 Hg + Er2Se3
Formation energies (eV): HgSe -0.55; Er 0.00; Hg 0.00; Er2Se3 -10.80.
ΔE = 3×(0.00) + 1×(-10.80) − 3×(-0.55) − 2×(0.00) = -9.15 ± 0.3 eV

2 Hg2Br2 + Hf ⟶ 4 Hg + HfBr4
Formation energies (eV): Hg2Br2 -1.9750; Hf 0.0000; Hg 0.0000; HfBr4 -7.3448.
ΔE = 4×(0.0000) + 1×(-7.3448) − 2×(-1.9750) − 1×(0.0000) ≈ -3.39 ± 0.18 eV

BeI2 + NaI: no products of lower energy found

Sm2O3 + Cr2O3 ⟶ 2 SmCrO3
Formation energies (eV): Sm2O3 -18.840; Cr2O3 -11.748; SmCrO3 -15.762.
ΔE = 2×(-15.762) − 1×(-18.840) − 1×(-11.748) ≈ -0.94 ± 0.17 eV

3 ZnS + 2 Dy ⟶ 3 Zn + Dy2S3
Formation energies (eV): ZnS -2.09; Dy 0.00; Zn 0.00; Dy2S3 -11.98.
ΔE = 3×(0.00) + 1×(-11.98) − 3×(-2.09) − 2×(0.00) = -5.71 ± 0.3 eV

AcN + Tb ⟶ Ac + TbN
Formation energies (eV): AcN -2.334; Tb 0.000; Ac 0.000; TbN -3.655.
ΔE = 1×(0.000) + 1×(-3.655) − 1×(-2.334) − 1×(0.000) ≈ -1.32 ± 0.3 eV

ZrO2 + Mo: no products of lower energy found

AcCl3 + PrCl3: no products of lower energy found